Solid-state reactions, energies at 0 K (calculated, from a machine-learned potential)

Li2Te + Na2O = Li2O + Na2Te   -1.67 ± 0.18 eV
Al2S3 + 2 LuCl3 = 2 AlCl3 + Lu2S3   -0.05 ± 0.3 eV
Cs2S + MgI2 = 2 CsI + MgS   -3.16 ± 0.14 eV